Na2LHfP3O12, L = Al, Ga and In, space group Cc (No. 9) (computed, from a machine-learned potential, ±0.7 kcal/mol per atom)

Na2AlHfP3O12: a 15.027 Å; b 8.593 Å; c 8.770 Å; β 124.2 °; volume per formula unit 234.2 Å³; L–O distance 1.86 Å; energy of formation -1284 kcal/mol. Na2GaHfP3O12: a 15.119 Å; b 8.653 Å; c 8.828 Å; β 124.2 °; volume per formula unit 238.7 Å³; L–O distance 1.91 Å; energy of formation -1211 kcal/mol. Na2InHfP3O12: a 15.374 Å; b 8.837 Å; c 8.988 Å; β 124.3 °; volume per formula unit 252.1 Å³; L–O distance 2.04 Å; energy of formation -1201 kcal/mol.


Na2GNbSi2SO12, G = Al, Ga and In, space group Cc (No. 9) (±0.03 eV/atom)

compound	a (Å)	b (Å)	c (Å)	β (°)	energy of formation (eV/atom)
Na2AlNbSi2SO12	15.080	8.684	8.903	125.9	-2.628
Na2GaNbSi2SO12	15.140	8.774	8.945	126.0	-2.461
Na2InNbSi2SO12	15.342	8.955	9.027	125.9	-2.406


Na2ZSnP3O12, Z = Al, Ga and In, space group Cc (No. 9) (±0.03 eV per atom)

compound      a (Å)   b (Å)  c (Å)  β (°)  Z–O distance (Å)  formation energy from the elements (eV per formula unit)
Na2AlSnP3O12  14.834  8.519  8.702  124.1  1.85              -49.75
Na2GaSnP3O12  14.936  8.580  8.760  124.2  1.90              -46.52
Na2InSnP3O12  15.223  8.764  8.920  124.3  2.03              -45.85